## Crystal structures (computed, machine-learned potential, ±0.05 eV per atom)

### DyMnO3
Space group Pnma (No. 62), 20 atoms in the conventional cell
Cell: a = 5.840 Å, b = 7.348 Å, c = 5.259 Å
Dy ×4 at 0.4154 0.2500 0.0185; neighbours 9 O at 2.25–3.21 Å
Mn ×4 at 0.5000 0.0000 0.5000; neighbours 6 O at 1.91–2.22 Å
O ×8 at 0.8281 0.9457 0.6997; neighbours 2 Mn at 1.91–2.22 Å, 3 Dy at 2.28–2.56 Å
O ×4 at 0.9608 0.7500 0.1136; neighbours 2 Mn at 1.95 Å, 3 Dy at 2.25–3.21 Å
Volume 56.4 Å³ per formula unit, formation energy -15.18 eV per formula unit

---

### DyMn2O5
Space group Pbam (No. 55), 32 atoms in the conventional cell
Cell: a = 7.253 Å, b = 8.476 Å, c = 5.658 Å
Dy ×4 at 0.8615 0.1716 0.5000; neighbours 8 O at 2.32–2.46 Å
Mn ×4 at 0.5886 0.3500 0.0000; neighbours 5 O at 1.90–2.01 Å
Mn ×4 at 0.0000 0.5000 0.7549; neighbours 6 O at 1.86–1.93 Å, 1 Mn at 2.77 Å
O ×8 at 0.3956 0.7936 0.7425; neighbours 2 Mn at 1.90 Å, 2 Dy at 2.33–2.46 Å
O ×4 at 0.8483 0.4327 0.0000; neighbours 3 Mn at 1.86–2.01 Å
O ×4 at 0.5000 0.5000 0.7705; neighbours 2 Mn at 1.93 Å, 2 Dy at 2.34 Å
O ×4 at 0.6635 0.9443 0.5000; neighbours 2 Mn at 1.93 Å, 2 Dy at 2.32–2.40 Å
Volume 87.0 Å³ per formula unit, formation energy -21.38 eV per formula unit

---

### DyMnO3
Space group P6_3cm (No. 185), 30 atoms in the conventional cell
Cell: a = 6.145 Å, c = 11.385 Å
Dy ×2 at 0.0000 0.0000 0.7828; neighbours 7 O at 2.27–2.31 Å
Dy ×4 at 0.6667 0.3333 0.7397; neighbours 7 O at 2.27–2.42 Å
Mn ×6 at 0.0000 0.6662 0.5079; neighbours 5 O at 1.88–2.07 Å
O ×6 at 0.0000 0.6931 0.6722; neighbours 1 Mn at 1.88 Å, 3 Dy at 2.27 Å
O ×6 at 0.0000 0.3593 0.8436; neighbours 1 Mn at 1.88 Å, 3 Dy at 2.30 Å
O ×2 at 0.0000 0.0000 0.9848; neighbours 3 Mn at 2.07 Å, 1 Dy at 2.30 Å
O ×4 at 0.6667 0.3333 0.5270; neighbours 3 Mn at 2.06 Å, 1 Dy at 2.42 Å
Volume 62.1 Å³ per formula unit, formation energy -15.17 eV per formula unit

---

### Dy2Mn3Sb3O14
Space group P-1 (No. 2), 22 atoms in the conventional cell
Cell: a = 7.082 Å, b = 7.156 Å, c = 7.217 Å, α = 90.64 °, β = 119.29 °, γ = 119.41 °
Dy ×1 at 0.0000 0.0000 0.5000; neighbours 8 O at 2.20–2.54 Å
Dy ×1 at 0.0000 0.5000 0.5000; neighbours 8 O at 2.25–2.53 Å
Mn ×1 at 0.5000 0.0000 0.0000; neighbours 8 O at 2.18–2.56 Å
Mn ×1 at 0.5000 0.0000 0.5000; neighbours 8 O at 2.17–2.57 Å
Mn ×1 at 0.0000 0.5000 0.0000; neighbours 6 O at 1.95–2.13 Å
Sb ×1 at 0.0000 0.0000 0.0000; neighbours 6 O at 1.94–1.97 Å
Sb ×1 at 0.5000 0.5000 0.5000; neighbours 6 O at 1.91–1.99 Å
Sb ×1 at 0.5000 0.5000 0.0000; neighbours 6 O at 1.93–1.97 Å
O ×2 at 0.8491 0.1749 0.9242; neighbours 1 Sb at 1.94 Å, 3 Mn at 1.95–2.55 Å
O ×2 at 0.6588 0.5893 0.3261; neighbours 2 Sb at 1.97–1.99 Å, 2 Dy at 2.46–2.53 Å
O ×2 at 0.2612 0.5856 0.3530; neighbours 1 Sb at 1.91 Å, 2 Mn at 2.13–2.46 Å, 1 Dy at 2.40 Å
O ×2 at 0.2539 0.1723 0.9226; neighbours 2 Sb at 1.96 Å, 1 Mn at 2.46 Å, 1 Dy at 2.54 Å
O ×2 at 0.2342 0.1712 0.3246; neighbours 2 Sb at 1.97 Å, 1 Dy at 2.44 Å, 1 Mn at 2.57 Å
O ×2 at 0.2416 0.5683 0.9128; neighbours 1 Sb at 1.93 Å, 2 Mn at 1.95–2.56 Å, 1 Dy at 2.49 Å
O ×2 at 0.2601 0.8820 0.6327; neighbours 2 Mn at 2.17 Å, 2 Dy at 2.20–2.25 Å
Volume 262.3 Å³ per formula unit, formation energy -51.86 eV per formula unit

---

### SrSmDyMnO6
Space group Cm (No. 8), 20 atoms in the conventional cell
Cell: a = 9.626 Å, b = 5.618 Å, c = 5.687 Å, β = 124.05 °
Sr ×2 at 0.2556 0.5000 0.2654; neighbours 12 O at 2.45–3.25 Å
Sm ×2 at 0.7460 0.5000 0.7213; neighbours 9 O at 2.33–3.20 Å
Dy ×2 at 0.5010 0.5000 0.9999; neighbours 6 O at 2.19–2.23 Å
Mn ×2 at 0.0019 0.5000 0.5028; neighbours 6 O at 1.89–1.98 Å
O ×4 at 0.0564 0.7473 0.3389; neighbours 1 Mn at 1.90 Å, 1 Dy at 2.21 Å, 1 Sm at 2.37 Å, 2 Sr at 2.58–3.04 Å
O ×4 at 0.9426 0.2744 0.6835; neighbours 1 Mn at 1.91 Å, 1 Dy at 2.19 Å, 2 Sm at 2.39–3.20 Å, 2 Sr at 2.55–3.24 Å
O ×2 at 0.7713 0.5000 0.1542; neighbours 1 Mn at 1.98 Å, 1 Dy at 2.23 Å, 1 Sm at 2.33 Å, 2 Sr at 2.90 Å
O ×2 at 0.2293 0.5000 0.8112; neighbours 1 Mn at 1.89 Å, 1 Dy at 2.20 Å, 2 Sr at 2.45–3.25 Å, 2 Sm at 2.88 Å
Volume 127.4 Å³ per formula unit, formation energy -31.40 eV per formula unit

---

### SrDyMn4O12
Space group P4/mmm (No. 123), 18 atoms in the conventional cell
Cell: a = 5.237 Å, c = 7.407 Å
Sr ×1 at 0.5000 0.5000 0.5000; neighbours 12 O at 2.62–2.75 Å
Dy ×1 at 0.0000 0.0000 0.0000; neighbours 12 O at 2.49–2.62 Å
Mn ×4 at 0.5000 0.0000 0.7454; neighbours 6 O at 1.82–1.89 Å
O ×8 at 0.7574 0.7574 0.7682; neighbours 2 Mn at 1.86 Å, 1 Dy at 2.49 Å, 1 Sr at 2.75 Å
O ×2 at 0.5000 0.0000 0.5000; neighbours 2 Mn at 1.82 Å, 2 Sr at 2.62 Å
O ×2 at 0.5000 0.0000 0.0000; neighbours 2 Mn at 1.89 Å, 2 Dy at 2.62 Å
Volume 203.2 Å³ per formula unit, formation energy -33.40 eV per formula unit

---

### DyYMn2O6
Space group P3 (No. 143), 30 atoms in the conventional cell
Cell: a = 6.132 Å, c = 11.395 Å
Dy ×1 at 0.0000 0.0000 0.2314; neighbours 7 O at 2.27–2.42 Å
Dy ×1 at 0.3333 0.6667 0.7739; neighbours 7 O at 2.27–2.31 Å
Dy ×1 at 0.3333 0.6667 0.2743; neighbours 7 O at 2.27–2.31 Å
Y ×1 at 0.0000 0.0000 0.7312; neighbours 7 O at 2.26–2.43 Å
Y ×1 at 0.6667 0.3333 0.7313; neighbours 7 O at 2.27–2.43 Å
Y ×1 at 0.6667 0.3333 0.2309; neighbours 7 O at 2.27–2.42 Å
Mn ×3 at 0.3335 0.0010 0.4994; neighbours 5 O at 1.87–2.07 Å
Mn ×3 at 0.3334 0.3328 0.9992; neighbours 5 O at 1.87–2.06 Å
O ×3 at 0.3333 0.3073 0.8356; neighbours 1 Mn at 1.87 Å, 2 Y at 2.30 Å, 1 Dy at 2.31 Å
O ×3 at 0.3338 0.0262 0.3354; neighbours 1 Mn at 1.87 Å, 1 Y at 2.30 Å, 2 Dy at 2.30 Å
O ×3 at 0.3333 0.9741 0.6630; neighbours 1 Mn at 1.87 Å, 2 Y at 2.26 Å, 1 Dy at 2.27 Å
O ×3 at 0.3333 0.3597 0.1632; neighbours 1 Mn at 1.88 Å, 1 Y at 2.27 Å, 2 Dy at 2.27 Å
O ×1 at 0.3333 0.6667 0.9763; neighbours 3 Mn at 2.06 Å, 1 Dy at 2.31 Å
O ×1 at 0.3333 0.6667 0.4763; neighbours 3 Mn at 2.07 Å, 1 Dy at 2.30 Å
O ×1 at 0.0000 0.0000 0.5178; neighbours 3 Mn at 2.05 Å, 1 Y at 2.43 Å
O ×1 at 0.6667 0.3333 0.5182; neighbours 3 Mn at 2.05 Å, 1 Y at 2.43 Å
O ×1 at 0.6667 0.3333 0.0186; neighbours 3 Mn at 2.05 Å, 1 Y at 2.42 Å
O ×1 at 0.0000 0.0000 0.0186; neighbours 3 Mn at 2.05 Å, 1 Dy at 2.42 Å
Volume 123.7 Å³ per formula unit, formation energy -30.58 eV per formula unit

---

### Dy2Mn12P7
Space group P-6 (No. 174), 21 atoms in the conventional cell
Cell: a = 9.435 Å, c = 3.586 Å
Dy ×1 at 0.0000 0.0000 0.0000; neighbours 6 P at 2.82 Å, 12 Mn at 3.07–3.25 Å, 2 Dy at 3.59 Å
Dy ×1 at 0.6667 0.3333 0.5000; neighbours 6 P at 2.83 Å, 12 Mn at 3.08–3.60 Å, 2 Dy at 3.59 Å
Mn ×3 at 0.7123 0.6184 0.0000; neighbours 4 P at 2.35–2.38 Å, 7 Mn at 2.60–3.59 Å, 3 Dy at 3.08–3.25 Å
Mn ×3 at 0.2181 0.3897 0.0000; neighbours 4 P at 2.27–2.34 Å, 9 Mn at 2.60–3.59 Å, 1 Dy at 3.19 Å
Mn ×3 at 0.2875 0.2325 0.5000; neighbours 4 P at 2.34–2.36 Å, 7 Mn at 2.61–3.59 Å, 3 Dy at 3.07–3.21 Å
Mn ×3 at 0.4627 0.5695 0.5000; neighbours 5 P at 2.47–2.58 Å, 11 Mn at 2.74–3.59 Å, 1 Dy at 3.60 Å
P ×3 at 0.4582 0.3755 0.0000; neighbours 7 Mn at 2.34–2.55 Å, 2 Dy at 2.83 Å
P ×3 at 0.0470 0.2509 0.5000; neighbours 7 Mn at 2.33–2.47 Å, 2 Dy at 2.82 Å
P ×1 at 0.3333 0.6667 0.0000; neighbours 9 Mn at 2.27–2.58 Å
Volume 276.5 Å³ per formula unit, formation energy -15.75 eV per formula unit